# Crystal structures (calculated, ±0.03 eV/atom)

### Li3Fe2Ti2O8
Space group P1 (No. 1), 15 atoms in the conventional cell
Cell: a = 5.867 Å, b = 5.895 Å, c = 5.896 Å, α = 119.52 °, β = 119.65 °, γ = 90.03 °
Li ×1 at 0.5088 0.5014 0.5079; neighbours 6 O at 2.12–2.18 Å
Li ×1 at 0.4919 0.9900 0.4922; neighbours 6 O at 2.07–2.18 Å
Li ×1 at 0.5026 0.4915 0.9954; neighbours 6 O at 2.13–2.28 Å
Ti ×1 at 0.4951 0.9920 0.0029; neighbours 6 O at 1.88–2.02 Å
Ti ×1 at 0.9946 0.0165 0.0009; neighbours 6 O at 1.90–2.06 Å
Fe ×1 at 0.0006 0.5002 0.5012; neighbours 6 O at 2.04–2.14 Å
Fe ×1 at 0.0012 0.9974 0.4968; neighbours 6 O at 2.01–2.09 Å
O ×1 at 0.7446 0.2214 0.9961; neighbours 2 Ti at 1.90–2.02 Å, 2 Li at 2.13 Å, 1 Fe at 2.14 Å
O ×1 at 0.2278 0.2257 0.4674; neighbours 1 Ti at 1.97 Å, 2 Fe at 2.02–2.09 Å, 3 Li at 2.08–2.23 Å
O ×1 at 0.2492 0.2229 0.9918; neighbours 2 Ti at 1.96–1.98 Å, 1 Fe at 2.09 Å, 2 Li at 2.16–2.18 Å
O ×1 at 0.2584 0.7742 0.5426; neighbours 1 Ti at 1.94 Å, 2 Fe at 2.01–2.05 Å, 2 Li at 2.09–2.18 Å
O ×1 at 0.7432 0.2272 0.4577; neighbours 1 Ti at 1.92 Å, 2 Fe at 2.04 Å, 2 Li at 2.13–2.18 Å
O ×1 at 0.7519 0.7807 0.0088; neighbours 2 Ti at 1.95–2.02 Å, 1 Fe at 2.06 Å, 2 Li at 2.12–2.19 Å
O ×1 at 0.7749 0.7771 0.5352; neighbours 1 Ti at 1.97 Å, 2 Fe at 2.02–2.10 Å, 3 Li at 2.07–2.28 Å
O ×1 at 0.2552 0.7817 0.0032; neighbours 2 Ti at 1.88–2.06 Å, 2 Li at 2.07–2.24 Å, 1 Fe at 2.13 Å
Volume 145.9 Å³ per formula unit, formation energy -2.472 eV/atom

### WSeS
Space group P-3m1 (No. 164), 12 atoms in the conventional cell
Cell: a = 3.211 Å, c = 33.768 Å
W ×2 at 0.3333 0.6667 0.2216; neighbours 6 Se at 2.51 Å
W ×2 at 0.3333 0.6667 0.5907; neighbours 6 S at 2.42 Å
Se ×2 at 0.3333 0.6667 0.8286; neighbours 3 W at 2.51 Å
Se ×2 at 0.6667 0.3333 0.2718; neighbours 3 W at 2.51 Å
S ×2 at 0.3333 0.6667 0.4552; neighbours 3 W at 2.42 Å
S ×2 at 0.6667 0.3333 0.6366; neighbours 3 W at 2.42 Å
Volume 75.4 Å³ per formula unit, formation energy -0.733 eV/atom
Same arrangement of atoms: MoSeS

### Na4MgMo2O8
Space group Imm2 (No. 44), 30 atoms in the conventional cell
Cell: a = 6.372 Å, b = 6.449 Å, c = 9.333 Å
Na ×4 at 0.5000 0.7777 0.4234; neighbours 5 O at 2.24–2.44 Å
Na ×4 at 0.2192 0.5000 0.2560; neighbours 6 O at 2.22–2.53 Å
Mg ×2 at 0.0000 0.0000 0.1598; neighbours 4 O at 1.96–2.00 Å
Mo ×2 at 0.0000 0.0000 0.4597; neighbours 6 O at 1.80–2.61 Å
Mo ×2 at 0.5000 0.0000 0.0834; neighbours 4 O at 1.81–1.88 Å
O ×4 at 0.5000 0.2464 0.1773; neighbours 2 Mo at 1.81–2.61 Å, 3 Na at 2.30–2.53 Å
O ×4 at 0.7689 0.5000 0.0184; neighbours 1 Mo at 1.80 Å, 3 Na at 2.22–2.24 Å
O ×4 at 0.0000 0.2085 0.3122; neighbours 1 Mo at 1.92 Å, 1 Mg at 1.96 Å, 2 Na at 2.40 Å
O ×4 at 0.7746 0.0000 0.0112; neighbours 1 Mo at 1.88 Å, 1 Mg at 2.00 Å, 3 Na at 2.41–2.44 Å
Volume 191.8 Å³ per formula unit, formation energy -2.024 eV/atom

### Fe2Se6O15
Space group P2_1/c (No. 14), 92 atoms in the conventional cell
Cell: a = 11.287 Å, b = 11.062 Å, c = 14.161 Å, β = 127.51 °
Fe ×4 at 0.9874 0.2623 0.2285; neighbours 6 O at 1.97–2.04 Å
Fe ×4 at 0.4858 0.2414 0.7250; neighbours 6 O at 1.97–2.05 Å
Se ×4 at 0.8982 0.4837 0.7932; neighbours 3 O at 1.66–1.79 Å
Se ×4 at 0.8544 0.8381 0.9918; neighbours 3 O at 1.67–1.79 Å
Se ×4 at 0.3331 0.9816 0.6608; neighbours 3 O at 1.68–1.77 Å
Se ×4 at 0.6450 0.6757 0.1242; neighbours 3 O at 1.66–1.79 Å
Se ×4 at 0.7367 0.0978 0.9897; neighbours 3 O at 1.66–1.81 Å
Se ×4 at 0.2780 0.5933 0.7920; neighbours 3 O at 1.67–1.82 Å
O ×4 at 0.1832 0.2207 0.2660; neighbours 1 Se at 1.66 Å, 1 Fe at 1.99 Å
O ×4 at 0.6843 0.2982 0.3870; neighbours 1 Se at 1.66 Å, 1 Fe at 2.05 Å
O ×4 at 0.7700 0.2992 0.1547; neighbours 1 Se at 1.67 Å, 1 Fe at 2.04 Å
O ×4 at 0.9082 0.1419 0.1010; neighbours 1 Se at 1.66 Å, 1 Fe at 1.97 Å
O ×4 at 0.5968 0.1192 0.2288; neighbours 1 Se at 1.68 Å, 1 Fe at 1.97 Å
O ×4 at 0.0035 0.1410 0.3417; neighbours 1 Se at 1.67 Å, 1 Fe at 2.01 Å
O ×4 at 0.5468 0.3670 0.1494; neighbours 1 Se at 1.67 Å, 1 Fe at 1.99 Å
O ×4 at 0.9264 0.6250 0.6321; neighbours 1 Se at 1.68 Å, 1 Fe at 2.01 Å
O ×4 at 0.5787 0.8531 0.7009; neighbours 1 Se at 1.68 Å, 1 Fe at 2.02 Å
O ×4 at 0.0244 0.5932 0.8598; neighbours 1 Se at 1.66 Å, 1 Fe at 1.98 Å
O ×4 at 0.6752 0.9766 0.6002; neighbours 2 Se at 1.79–1.82 Å
O ×4 at 0.3860 0.1078 0.7436; neighbours 1 Se at 1.68 Å, 1 Fe at 1.97 Å
O ×4 at 0.2068 0.4867 0.5699; neighbours 2 Se at 1.79–1.81 Å
O ×4 at 0.3073 0.2255 0.0561; neighbours 1 Se at 1.67 Å, 1 Fe at 2.01 Å
O ×4 at 0.1434 0.9781 0.6032; neighbours 2 Se at 1.77–1.79 Å
Volume 350.6 Å³ per formula unit, formation energy -1.038 eV/atom